Relaxed crystal structure (calculated, from a machine-learned potential, ±0.7 kcal/mol per atom)

### YScO3
Space group P6_3/mmc (No. 194), 10 atoms in the conventional cell
Cell: a = 3.556 Å, c = 12.217 Å
Y ×2 at 0.0000 0.0000 0.5000; neighbours 8 O at 2.29–3.05 Å
Sc ×2 at 0.6667 0.3333 0.7500; neighbours 5 O at 2.05 Å
O ×4 at 0.6667 0.3333 0.5823; neighbours 1 Sc at 2.05 Å, 3 Y at 2.29 Å
O ×2 at 0.0000 0.0000 0.7500; neighbours 3 Sc at 2.05 Å, 2 Y at 3.05 Å
Volume 66.9 Å³ per formula unit, formation energy -455 kcal/mol
Same arrangement of atoms: YSbO3, YLuO3, LuGaO3, TmGaO3

Relaxed crystal structures (±3 kJ/mol per atom)

### YbScO3
Space group Amm2 (No. 38), 10 atoms in the conventional cell
Cell: a = 3.504 Å, b = 4.081 Å, c = 10.522 Å
Yb ×2 at 0.0000 0.0000 0.3452; neighbours 6 O at 2.21–2.28 Å
Sc ×2 at 0.5000 0.5000 0.5297; neighbours 5 O at 1.96–2.10 Å
O ×2 at 0.5000 0.0000 0.4835; neighbours 2 Sc at 2.10 Å, 2 Yb at 2.28 Å
O ×2 at 0.0000 0.5000 0.4255; neighbours 2 Sc at 2.07 Å, 2 Yb at 2.21 Å
O ×2 at 0.5000 0.5000 0.7160; neighbours 1 Sc at 1.96 Å, 2 Yb at 2.22 Å
Volume 75.2 Å³ per formula unit, formation energy -1799 kJ/mol

---

### YbScO2
Space group P6_3/mmc (No. 194), 8 atoms in the conventional cell
Cell: a = 3.233 Å, c = 10.845 Å
Yb ×2 at 0.6667 0.3333 0.2500; neighbours 6 O at 2.43 Å
Sc ×2 at 0.0000 0.0000 0.5000; neighbours 6 O at 2.19 Å
O ×4 at 0.6667 0.3333 0.6064; neighbours 3 Sc at 2.19 Å, 3 Yb at 2.43 Å
Volume 49.1 Å³ per formula unit, formation energy -1205 kJ/mol
Same arrangement of atoms: Nb2BS, BaCeN2, Zr2CS

---

### ZnSc2O4
Space group Fd-3m (No. 227), 56 atoms in the conventional cell, origin choice 2
Cell: a = 8.715 Å
Sc ×16 at 0.5000 0.2500 0.7500; neighbours 6 O at 2.10 Å
Zn ×8 at 0.6250 0.6250 0.6250; neighbours 4 O at 2.02 Å
O ×32 at 0.0091 0.2409 0.0091; neighbours 1 Zn at 2.02 Å, 3 Sc at 2.10 Å
Volume 82.7 Å³ per formula unit, formation energy -2254 kJ/mol
Same arrangement of atoms: MgTb2S4, ZnMn2S4, ZnSb2N4, ZnV2O4